## Crystal structures of Y2Fe17 (calculated, from a machine-learned potential, ±7 meV/atom)

a) R-3m, 258.0 Å³ per formula unit, relative energy 1 meV/atom
   Y: 19 Fe at 3.01–3.26 Å, 1 Y at 3.96 Å
   Fe: 10 Fe at 2.43–2.60 Å, 2 Y at 3.26 Å
   Fe: 11 Fe at 2.43–3.50 Å, 2 Y at 3.01 Å
   Fe: 9 Fe at 2.45–2.65 Å, 3 Y at 3.07–3.24 Å
   Fe: 13 Fe at 2.39–2.77 Å, 1 Y at 3.02 Å

b) P6_3/mmc, 258.0 Å³ per formula unit, relative energy 0 meV/atom
   Y: 18 Fe at 2.99–3.29 Å, 2 Y at 4.13 Å
   Y: 20 Fe at 2.94–3.21 Å
   Fe: 13 Fe at 2.37–2.76 Å, 1 Y at 2.94 Å
   Fe: 10 Fe at 2.45–2.60 Å, 2 Y at 3.21 Å
   Fe: 11 Fe at 2.43–3.51 Å, 2 Y at 2.99–3.04 Å
   Fe: 9 Fe at 2.46–2.67 Å, 3 Y at 3.11–3.29 Å

* * *

## Crystal structures of Y2GaN3

A) C2/c, 80.5 Å³ per formula unit, energy above the lowest 0 meV/atom; a = 5.484 Å, b = 10.386 Å, c = 11.341 Å, β = 94.1 °
   Y (0.737, 0.289, 0.351): 7 N at 2.27–3.19 Å
   Y (0.774, 0.108, 0.074): 7 N at 2.27–3.11 Å
   Ga (0.776, 0.496, 0.161): 4 N at 1.88–1.95 Å
   N (0.500, 0.111, 0.250): 2 Ga at 1.94 Å, 4 Y at 2.49–2.59 Å
   N (0.838, 0.316, 0.127): 1 Ga at 1.95 Å, 5 Y at 2.27–3.19 Å
   N (0.709, 0.398, 0.523): 1 Ga at 1.93 Å, 5 Y at 2.27–3.11 Å
   N (0.500, 0.478, 0.250): 2 Ga at 1.88 Å, 4 Y at 2.57–2.65 Å
B) Cmc2_1, 90.5 Å³ per formula unit, energy above the lowest 30 meV/atom; a = 11.363 Å, b = 6.362 Å, c = 5.005 Å
   Y (0.659, 0.682, 0.944): 5 N at 2.21–2.62 Å
   Ga (0.500, 0.161, 0.977): 4 N at 1.92–2.03 Å
   N (0.653, 0.679, 0.420): 1 Ga at 2.03 Å, 4 Y at 2.30–2.62 Å
   N (0.000, 0.627, 0.366): 2 Ga at 1.92–1.96 Å, 2 Y at 2.21 Å

* * *

## Crystal structures of Y2GeO5 (±5 kJ/mol)

1) C2/c, 111.6 Å³ per formula unit, relative energy 2.2 kJ/mol; a = 14.819 Å, b = 6.810 Å, c = 10.426 Å, β = 121.9 °
   Y (0.138, 0.127, 0.337): 7 O at 2.20–3.15 Å
   Y (0.965, 0.242, 0.536): 7 O at 2.20–2.64 Å
   Ge (0.685, 0.906, 0.808): 4 O at 1.73–1.76 Å
   O (0.983, 0.097, 0.103): 4 Y at 2.20–2.39 Å
   O (0.884, 0.796, 0.177): 1 Ge at 1.76 Å, 3 Y at 2.27–2.64 Å
   O (0.915, 0.496, 0.867): 1 Ge at 1.74 Å, 3 Y at 2.29–3.15 Å
   O (0.204, 0.425, 0.445): 1 Ge at 1.74 Å, 2 Y at 2.27 Å
   O (0.804, 0.846, 0.824): 1 Ge at 1.73 Å, 2 Y at 2.27–2.31 Å

2) C2/c, 96.0 Å³ per formula unit, relative energy 90.0 kJ/mol; a = 10.801 Å, b = 5.219 Å, c = 7.244 Å, β = 109.9 °
   Y (0.330, 0.034, 0.170): 7 O at 2.18–2.51 Å
   Ge (0.000, 0.000, 0.500): 6 O at 1.83–1.95 Å
   O (0.371, 0.739, 0.976): 1 Ge at 1.83 Å, 3 Y at 2.23–2.51 Å
   O (0.355, 0.743, 0.397): 1 Ge at 1.95 Å, 3 Y at 2.18–2.39 Å
   O (0.000, 0.862, 0.250): 2 Ge at 1.95 Å, 2 Y at 2.43 Å

3) P2_1/c, 106.1 Å³ per formula unit, relative energy 0.0 kJ/mol; a = 9.278 Å, b = 6.893 Å, c = 6.732 Å, β = 99.6 °
   Y (0.650, 0.358, 0.509): 7 O at 2.22–2.45 Å
   Y (0.971, 0.381, 0.269): 7 O at 2.21–2.54 Å
   Ge (0.700, 0.900, 0.509): 4 O at 1.72–1.78 Å
   O (0.599, 0.690, 0.509): 1 Ge at 1.72 Å, 2 Y at 2.32–2.34 Å
   O (0.636, 0.071, 0.327): 1 Ge at 1.73 Å, 2 Y at 2.22–2.31 Å
   O (0.718, 0.432, 0.212): 1 Ge at 1.78 Å, 3 Y at 2.25–2.45 Å
   O (0.895, 0.121, 0.082): 4 Y at 2.21–2.33 Å
   O (0.891, 0.646, 0.024): 1 Ge at 1.78 Å, 3 Y at 2.37–2.54 Å

4) Pnma, 103.0 Å³ per formula unit, relative energy 1.4 kJ/mol; a = 10.225 Å, b = 3.683 Å, c = 10.947 Å
   Y (0.107, 0.250, 0.218): 7 O at 2.26–2.42 Å
   Y (0.136, 0.250, 0.555): 7 O at 2.30–2.36 Å
   Ge (0.178, 0.250, 0.877): 5 O at 1.73–1.92 Å
   O (0.008, 0.750, 0.605): 4 Y at 2.26–2.33 Å
   O (0.012, 0.250, 0.844): 1 Ge at 1.73 Å, 2 Y at 2.31 Å
   O (0.225, 0.250, 0.035): 1 Ge at 1.80 Å, 3 Y at 2.34 Å
   O (0.230, 0.750, 0.879): 2 Ge at 1.92 Å, 2 Y at 2.36–2.42 Å
   O (0.239, 0.750, 0.231): 1 Ge at 1.81 Å, 3 Y at 2.29–2.30 Å